# Crystal structures (computed, ±5 kJ/mol per atom)

### Si8C3Cl20
Space group C2/c (No. 15), 248 atoms in the conventional cell
Cell: a = 31.245 Å, b = 10.859 Å, c = 19.997 Å, β = 116.83 °
Si ×8 at 0.4269 0.5849 0.7989; neighbours 1 C at 1.89 Å, 3 Cl at 2.02 Å
Si ×8 at 0.3549 0.7411 0.8364; neighbours 2 C at 1.89 Å, 2 Cl at 2.01–2.03 Å, 1 Si at 2.56 Å
Si ×8 at 0.3777 0.9403 0.9615; neighbours 2 C at 1.88 Å, 2 Cl at 2.01–2.04 Å, 1 Si at 2.55 Å
Si ×8 at 0.3119 0.0601 0.0253; neighbours 1 C at 1.89 Å, 3 Cl at 2.02 Å
Si ×8 at 0.4015 0.9134 0.1308; neighbours 1 C at 1.88 Å, 3 Cl at 2.02 Å
Si ×8 at 0.3317 0.7678 0.9874; neighbours 2 C at 1.90–1.92 Å, 2 Cl at 2.02 Å, 1 Si at 2.55 Å
Si ×8 at 0.4207 0.6537 0.9582; neighbours 2 C at 1.90–1.92 Å, 2 Cl at 2.02 Å, 1 Si at 2.56 Å
Si ×8 at 0.3563 0.4545 0.8444; neighbours 1 C at 1.88 Å, 3 Cl at 2.02 Å
C ×8 at 0.3931 0.5967 0.8565; neighbours 4 Si at 1.88–1.92 Å
C ×8 at 0.3713 0.7711 0.9381; neighbours 4 Si at 1.88–1.90 Å
C ×8 at 0.3527 0.9275 0.0318; neighbours 4 Si at 1.88–1.92 Å
Cl ×8 at 0.4519 0.4124 0.8000; neighbours 1 Si at 2.02 Å
Cl ×8 at 0.4846 0.6965 0.8301; neighbours 1 Si at 2.02 Å
Cl ×8 at 0.3818 0.6256 0.6905; neighbours 1 Si at 2.03 Å
Cl ×8 at 0.2856 0.7304 0.7597; neighbours 1 Si at 2.01 Å
Cl ×8 at 0.3875 0.8725 0.8030; neighbours 1 Si at 2.03 Å
Cl ×8 at 0.4416 0.0244 0.9954; neighbours 1 Si at 2.01 Å
Cl ×8 at 0.3278 0.0311 0.8702; neighbours 1 Si at 2.04 Å
Cl ×8 at 0.8007 0.5719 0.1172; neighbours 1 Si at 2.02 Å
Cl ×8 at 0.2460 0.0579 0.9371; neighbours 1 Si at 2.02 Å
Cl ×8 at 0.3435 0.2198 0.0183; neighbours 1 Si at 2.03 Å
Cl ×8 at 0.4540 0.7988 0.1345; neighbours 1 Si at 2.03 Å
Cl ×8 at 0.3789 0.8457 0.2036; neighbours 1 Si at 2.02 Å
Cl ×8 at 0.4331 0.0777 0.1710; neighbours 1 Si at 2.02 Å
Cl ×8 at 0.3443 0.6340 0.0640; neighbours 1 Si at 2.02 Å
Cl ×8 at 0.2611 0.7575 0.9155; neighbours 1 Si at 2.02 Å
Cl ×8 at 0.4300 0.5175 0.0323; neighbours 1 Si at 2.02 Å
Cl ×8 at 0.4859 0.7318 0.9931; neighbours 1 Si at 2.02 Å
Cl ×8 at 0.3164 0.4141 0.7348; neighbours 1 Si at 2.02 Å
Cl ×8 at 0.3946 0.3025 0.8938; neighbours 1 Si at 2.02 Å
Cl ×8 at 0.3098 0.4822 0.8884; neighbours 1 Si at 2.03 Å
Volume 756.7 Å³ per formula unit, formation energy -3582 kJ/mol

---

### CsMg14V
Space group P-6m2 (No. 187), 16 atoms in the conventional cell
Cell: a = 6.520 Å, c = 10.630 Å
Cs ×1 at 0.0000 0.0000 0.5000; neighbours 18 Mg at 3.26–4.54 Å
Mg ×3 at 0.9907 0.4954 0.0000; neighbours 10 Mg at 3.04–3.35 Å, 2 V at 3.26 Å
Mg ×3 at 0.0098 0.5049 0.5000; neighbours 10 Mg at 3.16–3.48 Å, 2 Cs at 3.26 Å
Mg ×6 at 0.1673 0.8327 0.2230; neighbours 1 V at 3.03 Å, 10 Mg at 3.04–3.48 Å, 1 Cs at 3.50 Å
Mg ×2 at 0.6667 0.3333 0.2605; neighbours 12 Mg at 3.20–3.32 Å, 3 Cs at 4.54 Å
V ×1 at 0.0000 0.0000 0.0000; neighbours 12 Mg at 3.03–3.26 Å
Volume 391.4 Å³ per formula unit, formation energy 389 kJ/mol